Crystal structure (computed, from a machine-learned potential, ±3 kJ/mol per atom)

### MgNi6Fe7O16
Space group P1 (No. 1), 30 atoms in the conventional cell
Cell: a = 5.937 Å, b = 5.940 Å, c = 10.104 Å, α = 74.81 °, β = 74.84 °, γ = 60.15 °
Mg ×1; neighbours 6 O at 2.03–2.15 Å
Fe ×1; neighbours 6 O at 1.99–2.12 Å
Fe ×1; neighbours 6 O at 1.96–2.23 Å
Fe ×1; neighbours 6 O at 1.93–2.14 Å
Fe ×1; neighbours 6 O at 1.93–2.29 Å
Fe ×1; neighbours 6 O at 1.96–2.27 Å
Fe ×1; neighbours 6 O at 1.91–2.23 Å
Fe ×1; neighbours 6 O at 1.95–2.10 Å
Ni ×1; neighbours 6 O at 2.00–2.13 Å
Ni ×1; neighbours 6 O at 2.05–2.08 Å
Ni ×1; neighbours 6 O at 2.06–2.11 Å
Ni ×1; neighbours 6 O at 2.06–2.14 Å
Ni ×1; neighbours 6 O at 2.06–2.12 Å
Ni ×1; neighbours 6 O at 2.00–2.12 Å
O ×1; neighbours 4 Fe at 2.01–2.10 Å, 1 Mg at 2.09 Å
O ×1; neighbours 4 Ni at 2.07–2.13 Å, 2 Fe at 2.14–2.19 Å
O ×1; neighbours 4 Ni at 2.07–2.12 Å, 2 Fe at 2.11–2.19 Å
O ×1; neighbours 4 Ni at 2.05–2.07 Å, 2 Fe at 2.26–2.28 Å
O ×1; neighbours 3 Fe at 2.01–2.11 Å, 1 Ni at 2.02 Å, 1 Mg at 2.11 Å
O ×1; neighbours 3 Fe at 1.95–2.02 Å, 1 Ni at 2.01 Å
O ×1; neighbours 3 Fe at 2.03–2.29 Å, 3 Ni at 2.06 Å
O ×1; neighbours 2 Fe at 1.93 Å, 1 Ni at 2.00 Å, 1 Mg at 2.03 Å
O ×1; neighbours 4 Fe at 2.00–2.12 Å, 1 Mg at 2.14 Å
O ×1; neighbours 4 Ni at 2.07–2.12 Å, 2 Fe at 2.09–2.23 Å
O ×1; neighbours 3 Fe at 1.99–2.12 Å, 1 Ni at 2.02 Å, 1 Mg at 2.15 Å
O ×1; neighbours 3 Fe at 1.96–1.99 Å, 1 Ni at 2.01 Å
O ×1; neighbours 4 Ni at 2.08–2.12 Å, 2 Fe at 2.10–2.19 Å
O ×1; neighbours 4 Ni at 2.07–2.14 Å, 2 Fe at 2.18–2.23 Å
O ×1; neighbours 3 Fe at 2.05–2.22 Å, 3 Ni at 2.08–2.12 Å
O ×1; neighbours 2 Fe at 1.91–1.95 Å, 1 Ni at 2.00 Å, 1 Mg at 2.07 Å
Volume 294.6 Å³ per formula unit, formation energy -4374 kJ/mol